## Ba2YMn3O8 polymorphs (calculated, ±2 kcal/mol)

1) P4/mmm, 175.2 Å³ per formula unit, energy above the lowest 0.9 kcal/mol
   Ba: 12 O at 2.73–3.14 Å
   Y: 8 O at 2.39 Å
   Mn: 5 to 6 O at 1.95–1.99 Å
   O: 2 Mn at 1.95–1.99 Å, 2 to 4 Ba at 2.73–3.14 Å, 0 to 2 Y at 2.39 Å
2) I4/mmm, 175.7 Å³ per formula unit, energy above the lowest 0.0 kcal/mol
   Ba: 12 O at 2.74–3.14 Å
   Y: 8 O at 2.40 Å
   Mn: 5 to 6 O at 1.93–2.06 Å
   O: 2 Mn at 1.93–2.06 Å, 2 to 4 Ba at 2.74–3.14 Å, 0 to 2 Y at 2.40 Å

* * *

## Y4C7 polymorphs (±7 kJ/mol)

A) P2_1/c, 156.5 Å³ per formula unit, energy above the lowest 0.0 kJ/mol; a = 3.679 Å, b = 12.539 Å, c = 13.734 Å, β = 98.8 °
   Y: 7 to 12 C at 2.40–3.23 Å, 10 to 12 Y at 3.44–4.50 Å
   C: 0 to 2 C at 1.31–1.35 Å, 4 to 6 Y at 2.40–3.23 Å
B) P2_1/c, 156.6 Å³ per formula unit, energy above the lowest 2.5 kJ/mol; a = 3.683 Å, b = 13.676 Å, c = 6.428 Å, β = 104.6 °
   Y: 7 to 9 C at 2.43–2.97 Å, 11 to 12 Y at 3.50–4.70 Å
   C: 4 to 6 Y at 2.43–2.97 Å, 0 to 2 C at 1.32 Å